Crystal structures (calculated, from a machine-learned potential, ±5 kJ/mol per atom)

### Mg15C
Space group Cm (No. 8), 32 atoms in the conventional cell
Cell: a = 10.946 Å, b = 6.308 Å, c = 10.528 Å, β = 100.34 °
Mg ×4 at 0.7498 0.2497 0.0058; neighbours 12 Mg at 3.11–3.27 Å
Mg ×2 at 0.5847 0.0000 0.5042; neighbours 1 C at 2.18 Å, 10 Mg at 3.08–3.23 Å
Mg ×2 at 0.5007 0.0000 0.0018; neighbours 12 Mg at 3.14–3.26 Å
Mg ×4 at 0.3336 0.2502 0.5060; neighbours 1 C at 2.18 Å, 10 Mg at 3.07–3.24 Å
Mg ×2 at 0.5024 0.5000 0.0157; neighbours 12 Mg at 3.15–3.29 Å
Mg ×2 at 0.2906 0.0000 0.7525; neighbours 11 Mg at 3.14–3.20 Å
Mg ×2 at 0.3754 0.0000 0.2485; neighbours 12 Mg at 3.11–3.24 Å
Mg ×4 at 0.5422 0.2510 0.7521; neighbours 11 Mg at 3.13–3.29 Å
Mg ×4 at 0.6290 0.2463 0.2643; neighbours 1 C at 2.21 Å, 11 Mg at 3.07–3.26 Å
Mg ×2 at 0.2943 0.5000 0.7627; neighbours 12 Mg at 3.12–3.23 Å
Mg ×2 at 0.3771 0.5000 0.2683; neighbours 1 C at 2.21 Å, 11 Mg at 3.07–3.27 Å
C ×2 at 0.7319 0.0000 0.3897; neighbours 6 Mg at 2.18–2.21 Å
Volume 357.6 Å³ per formula unit, formation energy 157 kJ/mol

### K3Mo2Cl9
Space group P6_3/m (No. 176), 28 atoms in the conventional cell
Cell: a = 7.085 Å, c = 16.091 Å
K ×4 at 0.3333 0.6667 0.9300; neighbours 12 Cl at 3.20–3.92 Å
K ×2 at 0.0000 0.0000 0.7500; neighbours 12 Cl at 3.15–3.94 Å
Mo ×4 at 0.6667 0.3333 0.8250; neighbours 6 Cl at 2.39–2.49 Å, 1 Mo at 2.41 Å
Cl ×6 at 0.0153 0.4520 0.7500; neighbours 2 Mo at 2.49 Å, 4 K at 3.15–3.94 Å
Cl ×12 at 0.1225 0.3477 0.4077; neighbours 1 Mo at 2.39 Å, 4 K at 3.20–3.92 Å
Volume 349.8 Å³ per formula unit, formation energy −2201 kJ/mol

### AlBiO3
Space group P1 (No. 1), 30 atoms in the conventional cell
Cell: a = 6.176 Å, b = 6.912 Å, c = 10.461 Å, α = 91.67 °, β = 98.28 °, γ = 111.49 °
Al ×1 at 0.1968 0.4844 0.2330; neighbours 4 O at 1.75–1.83 Å
Al ×1 at 0.5963 0.2847 0.7139; neighbours 4 O at 1.72–1.82 Å
Al ×1 at 0.6189 0.8283 0.7348; neighbours 4 O at 1.73–1.79 Å
Al ×1 at 0.6726 0.4208 0.2416; neighbours 4 O at 1.79 Å
Al ×1 at 0.1716 0.9421 0.7362; neighbours 5 O at 1.78–2.03 Å
Al ×1 at 0.0371 0.0054 0.2470; neighbours 4 O at 1.74–1.80 Å
Bi ×1 at 0.7876 0.6705 0.5049; neighbours 6 O at 2.17–2.85 Å
Bi ×1 at 0.8829 0.6543 0.9793; neighbours 6 O at 2.10–2.87 Å
Bi ×1 at 0.5129 0.9299 0.0939; neighbours 7 O at 2.13–2.87 Å
Bi ×1 at 0.4654 0.0190 0.4232; neighbours 4 O at 2.05–2.30 Å
Bi ×1 at 0.1421 0.3887 0.5698; neighbours 5 O at 2.14–2.74 Å
Bi ×1 at 0.2287 0.3079 0.9721; neighbours 5 O at 2.10–2.73 Å
O ×1 at 0.2670 0.5939 0.0828; neighbours 1 Al at 1.80 Å, 3 Bi at 2.18–2.64 Å
O ×1 at 0.6727 0.3214 0.5554; neighbours 1 Al at 1.79 Å, 3 Bi at 2.30–2.74 Å
O ×1 at 0.4965 0.6144 0.6122; neighbours 1 Al at 1.79 Å, 2 Bi at 2.14–2.18 Å
O ×1 at 0.5677 0.3572 0.0716; neighbours 1 Al at 1.79 Å, 3 Bi at 2.10–2.87 Å
O ×1 at 0.1526 0.9251 0.9036; neighbours 1 Al at 1.78 Å, 3 Bi at 2.25–2.75 Å
O ×1 at 0.1523 0.0843 0.4159; neighbours 1 Al at 1.80 Å, 2 Bi at 2.13–2.64 Å
O ×1 at 0.6066 0.7365 0.8863; neighbours 1 Al at 1.73 Å, 2 Bi at 2.11–2.76 Å
O ×1 at 0.9826 0.5368 0.3053; neighbours 2 Al at 1.75–1.80 Å, 1 Bi at 2.85 Å
O ×1 at 0.2515 0.9017 0.2195; neighbours 1 Al at 1.77 Å, 2 Bi at 2.18–2.29 Å
O ×1 at 0.4847 0.0089 0.7218; neighbours 3 Al at 1.73–1.85 Å
O ×1 at 0.8310 0.4194 0.8334; neighbours 1 Al at 1.72 Å, 1 Bi at 2.10 Å
O ×1 at 0.4631 0.4832 0.3199; neighbours 2 Al at 1.76–1.80 Å, 1 Bi at 2.50 Å
O ×1 at 0.0682 0.2201 0.1502; neighbours 2 Al at 1.79–1.83 Å, 1 Bi at 2.23 Å
O ×1 at 0.2942 0.2545 0.7233; neighbours 2 Al at 1.82–2.03 Å, 2 Bi at 2.15–2.73 Å
O ×1 at 0.0938 0.6820 0.6407; neighbours 1 Al at 1.89 Å, 2 Bi at 2.17–2.27 Å
O ×1 at 0.6655 0.1720 0.2896; neighbours 1 Al at 1.79 Å, 2 Bi at 2.05–2.44 Å
O ×1 at 0.7559 0.8158 0.2004; neighbours 1 Al at 1.74 Å, 2 Bi at 2.13–2.87 Å
O ×1 at 0.8812 0.9368 0.6683; neighbours 2 Al at 1.77–1.82 Å, 1 Bi at 2.32 Å
Volume 68.3 Å³ per formula unit, formation energy −1046 kJ/mol

### BiF5
Space group P-1 (No. 2), 12 atoms in the conventional cell
Cell: a = 5.082 Å, b = 5.751 Å, c = 8.024 Å, α = 89.80 °, β = 89.74 °, γ = 72.29 °
Bi ×1 at 0.5000 0.0000 0.5000; neighbours 6 F at 1.94–2.13 Å
Bi ×1 at 0.5000 0.0000 0.0000; neighbours 6 F at 1.94–2.13 Å
F ×2 at 0.3551 0.0290 0.2504; neighbours 2 Bi at 2.13 Å
F ×2 at 0.2430 0.8264 0.5662; neighbours 1 Bi at 1.94 Å
F ×2 at 0.2297 0.3070 0.9419; neighbours 1 Bi at 1.94 Å
F ×2 at 0.7693 0.6921 0.4426; neighbours 1 Bi at 1.94 Å
F ×2 at 0.2445 0.8247 0.9364; neighbours 1 Bi at 1.94 Å
Volume 111.7 Å³ per formula unit, formation energy −985 kJ/mol